Crystal structures (calculated, ±0.07 eV per atom)

Ni2InSn
Space group Pmm2 (No. 25), 12 atoms in the conventional cell
Cell: a = 4.345 Å, b = 5.175 Å, c = 8.969 Å
In ×1; neighbours 6 Ni at 2.63–2.65 Å, 2 In at 2.98 Å, 1 Sn at 3.00 Å
In ×1; neighbours 6 Ni at 2.63–2.65 Å, 1 In at 2.98 Å, 2 Sn at 3.00 Å
In ×1; neighbours 6 Ni at 2.64 Å, 3 In at 2.98 Å
Ni ×1; neighbours 4 Ni at 2.57–2.59 Å, 4 Sn at 2.59–2.63 Å, 2 In at 2.65 Å
Ni ×1; neighbours 2 Sn at 2.59 Å, 4 Ni at 2.59 Å, 4 In at 2.63 Å
Ni ×2; neighbours 2 Sn at 2.57 Å, 4 Ni at 2.59 Å, 4 In at 2.63 Å
Ni ×2; neighbours 4 Ni at 2.57–2.60 Å, 4 Sn at 2.60–2.63 Å, 2 In at 2.65 Å
Sn ×1; neighbours 6 Ni at 2.63 Å, 3 In at 3.00 Å
Sn ×1; neighbours 6 Ni at 2.58–2.61 Å
Sn ×1; neighbours 6 Ni at 2.57–2.60 Å
Volume 67.2 Å³ per formula unit, formation energy -1.14 eV per formula unit

---

TaNiIn
Space group F-43m (No. 216), 12 atoms in the conventional cell
Cell: a = 6.183 Å
Ta ×4; neighbours 4 Ni at 2.68 Å, 4 In at 2.68 Å
In ×4; neighbours 4 Ta at 2.68 Å, 6 Ni at 3.09 Å
Ni ×4; neighbours 4 Ta at 2.68 Å, 6 In at 3.09 Å
Volume 59.1 Å³ per formula unit, formation energy 2.21 eV per formula unit
Same arrangement of atoms: HfRhBi, TiPtGe, VPtAl, TiRhGa

---

Tb4Ni11In20
Space group C2/m (No. 12), 70 atoms in the conventional cell
Cell: a = 22.252 Å, b = 4.297 Å, c = 16.394 Å, β = 124.62 °
Tb ×4; neighbours 6 Ni at 3.09–3.88 Å, 11 In at 3.11–3.64 Å, 2 Tb at 4.30 Å
Tb ×4; neighbours 11 In at 3.12–3.70 Å, 6 Ni at 3.15–3.92 Å, 2 Tb at 4.30 Å
In ×4; neighbours 5 Ni at 2.60–3.07 Å, 8 In at 3.17–3.43 Å, 2 Tb at 3.64–3.70 Å
In ×4; neighbours 3 Ni at 2.62–2.65 Å, 6 In at 2.90–3.43 Å, 3 Tb at 3.12–3.27 Å
In ×4; neighbours 4 Ni at 2.66–2.71 Å, 6 In at 2.90–3.23 Å, 2 Tb at 3.12 Å
In ×4; neighbours 5 Ni at 2.69–2.75 Å, 6 In at 3.07–3.23 Å, 2 Tb at 3.35–3.38 Å
In ×4; neighbours 4 Ni at 2.72–2.99 Å, 6 In at 2.89–3.12 Å, 1 Tb at 3.21 Å
In ×4; neighbours 4 Ni at 2.60–2.66 Å, 5 In at 2.96–3.05 Å, 1 Tb at 3.22 Å
In ×4; neighbours 4 Ni at 2.62–2.70 Å, 6 In at 2.90–3.22 Å, 2 Tb at 3.11 Å
In ×4; neighbours 4 Ni at 2.66–2.75 Å, 5 In at 3.02–3.07 Å, 3 Tb at 3.17–3.29 Å
In ×4; neighbours 3 Ni at 2.64 Å, 6 In at 2.90–3.30 Å, 3 Tb at 3.16–3.29 Å
In ×4; neighbours 4 Ni at 2.69 Å, 5 In at 3.05 Å, 3 Tb at 3.19–3.40 Å
Ni ×4; neighbours 8 In at 2.63–2.99 Å, 2 Tb at 3.34 Å
Ni ×4; neighbours 3 Ni at 2.58–2.86 Å, 7 In at 2.60–2.71 Å, 2 Tb at 3.88–3.92 Å
Ni ×4; neighbours 7 In at 2.62–2.69 Å, 4 Tb at 3.28–3.86 Å
Ni ×4; neighbours 7 In at 2.66–2.72 Å, 1 Ni at 3.02 Å, 2 Tb at 3.15 Å
Ni ×4; neighbours 7 In at 2.60–2.75 Å, 1 Ni at 3.02 Å, 2 Tb at 3.09 Å
Ni ×2; neighbours 4 Ni at 2.58 Å, 8 In at 2.62–3.07 Å
Volume 644.9 Å³ per formula unit, formation energy -14.27 eV per formula unit

---

TbNiIn2
Space group Cmcm (No. 63), 16 atoms in the conventional cell
Cell: a = 4.284 Å, b = 10.323 Å, c = 7.302 Å
Tb ×4; neighbours 5 Ni at 2.91–3.95 Å, 10 In at 3.16–3.39 Å, 4 Tb at 3.91–4.28 Å
In ×8; neighbours 3 Ni at 2.64–2.69 Å, 4 In at 2.92–3.16 Å, 5 Tb at 3.16–3.39 Å
Ni ×4; neighbours 6 In at 2.64–2.69 Å, 5 Tb at 2.91–3.95 Å
Volume 80.7 Å³ per formula unit, formation energy -2.29 eV per formula unit

---

TbNiIn
Space group P-62m (No. 189), 9 atoms in the conventional cell
Cell: a = 7.379 Å, c = 3.784 Å
Tb ×3; neighbours 5 Ni at 2.92–3.04 Å, 6 In at 3.12–3.26 Å, 6 Tb at 3.78–3.86 Å
In ×3; neighbours 4 Ni at 2.65–2.81 Å, 6 Tb at 3.12–3.26 Å, 2 In at 3.23 Å
Ni ×1; neighbours 6 In at 2.65 Å, 3 Tb at 3.04 Å
Ni ×2; neighbours 3 In at 2.81 Å, 6 Tb at 2.92 Å
Volume 59.5 Å³ per formula unit, formation energy -1.78 eV per formula unit
Same arrangement of atoms: MgYAg, CaPdPb, MgTmPd, TmNiAl

---

Tb2Ni2In
Space group Cmmm (No. 65), 10 atoms in the conventional cell
Cell: a = 3.934 Å, b = 14.076 Å, c = 3.644 Å
Tb ×4; neighbours 6 Ni at 2.81–2.96 Å, 4 In at 3.30 Å, 7 Tb at 3.64–3.93 Å
In ×2; neighbours 2 Ni at 2.78 Å, 8 Tb at 3.30 Å
Ni ×4; neighbours 2 Ni at 2.46 Å, 1 In at 2.78 Å, 6 Tb at 2.81–2.96 Å
Volume 100.9 Å³ per formula unit, formation energy -2.80 eV per formula unit

---

Tb2Ni2In
Space group P4/mbm (No. 127), 10 atoms in the conventional cell
Cell: a = 7.354 Å, c = 3.655 Å
Tb ×4; neighbours 6 Ni at 2.80–2.87 Å, 4 In at 3.27 Å, 7 Tb at 3.64–3.84 Å
In ×2; neighbours 4 Ni at 2.93 Å, 8 Tb at 3.27 Å
Ni ×4; neighbours 1 Ni at 2.52 Å, 6 Tb at 2.80–2.87 Å, 2 In at 2.93 Å
Volume 98.8 Å³ per formula unit, formation energy -2.75 eV per formula unit
Same arrangement of atoms: Y2Au2In, Ce2Ni2In, Ho2Pd2In, Y2Au2Sn

---

ThNiIn
Space group P-62m (No. 189), 9 atoms in the conventional cell
Cell: a = 7.292 Å, c = 4.123 Å
Th ×3; neighbours 5 Ni at 3.01–3.04 Å, 6 In at 3.23–3.35 Å, 6 Th at 3.80–4.12 Å
In ×3; neighbours 4 Ni at 2.72–2.82 Å, 2 In at 3.08 Å, 6 Th at 3.23–3.35 Å
Ni ×2; neighbours 3 In at 2.82 Å, 6 Th at 3.01 Å
Ni ×1; neighbours 6 In at 2.72 Å, 3 Th at 3.04 Å
Volume 63.3 Å³ per formula unit, formation energy -1.77 eV per formula unit
Same arrangement of atoms: LaAuIn, SmPtSn, MgGdGa, MgHoGa